Relaxed crystal structures (computed, ±1.2 kcal/mol per atom)

### HfTc2Ge
Space group P4/mmm (No. 123), 4 atoms in the conventional cell
Cell: a = 4.324 Å, c = 3.294 Å
Hf ×1 at 0.0000 0.0000 0.5000; neighbours 8 Tc at 2.72 Å, 4 Ge at 3.06 Å, 6 Hf at 3.29–4.32 Å
Tc ×2 at 0.5000 0.0000 0.0000; neighbours 4 Ge at 2.72 Å, 4 Hf at 2.72 Å, 6 Tc at 3.06–3.29 Å
Ge ×1 at 0.5000 0.5000 0.5000; neighbours 8 Tc at 2.72 Å, 4 Hf at 3.06 Å
Volume 61.6 Å³ per formula unit, formation energy -35 kcal/mol

### HfGeTe4
Space group Cmc2_1 (No. 36), 24 atoms in the conventional cell
Cell: a = 3.963 Å, b = 15.832 Å, c = 10.941 Å
Hf ×4 at 0.0000 0.3485 0.2722; neighbours 1 Ge at 2.82 Å, 7 Te at 2.94–3.03 Å, 2 Hf at 3.96 Å
Ge ×4 at 0.0000 0.2276 0.4611; neighbours 3 Te at 2.67–2.69 Å, 1 Hf at 2.82 Å
Te ×4 at 0.0000 0.2782 0.6955; neighbours 1 Ge at 2.69 Å, 2 Hf at 2.94 Å
Te ×4 at 0.0000 0.3821 0.9999; neighbours 2 Ge at 2.67 Å, 1 Hf at 3.03 Å
Te ×4 at 0.5000 0.4846 0.2428; neighbours 1 Te at 2.74 Å, 2 Hf at 2.94 Å
Te ×4 at 0.0000 0.1006 0.9607; neighbours 1 Te at 2.74 Å, 2 Hf at 2.97 Å
Volume 171.6 Å³ per formula unit, formation energy -78 kcal/mol

### Hf2V3Ge
Space group P6_3/mmc (No. 194), 12 atoms in the conventional cell
Cell: a = 5.188 Å, c = 8.490 Å
Hf ×4 at 0.6667 0.3333 0.9398; neighbours 9 V at 2.99–3.05 Å, 3 Ge at 3.04 Å, 4 Hf at 3.17–3.22 Å
V ×6 at 0.1768 0.3535 0.7500; neighbours 4 V at 2.44–2.75 Å, 2 Ge at 2.65 Å, 6 Hf at 2.99–3.05 Å
Ge ×2 at 0.0000 0.0000 0.0000; neighbours 6 V at 2.65 Å, 6 Hf at 3.04 Å
Volume 98.9 Å³ per formula unit, formation energy -44 kcal/mol